## Relaxed crystal structures (calculated, machine-learned potential, ±3 kJ/mol per atom)

VF4
Space group Pmna (No. 53), 10 atoms in the conventional cell
Cell: a = 5.476 Å, b = 4.919 Å, c = 4.627 Å
V ×2 at 0.0000 0.5000 0.0000; neighbours 6 F at 1.72–1.92 Å
F ×4 at 0.0000 0.7965 0.8035; neighbours 1 V at 1.72 Å
F ×4 at 0.2500 0.3584 0.7500; neighbours 2 V at 1.92 Å
Volume 62.3 Å³ per formula unit, formation energy -1382 kJ/mol

---

VF5
Space group C2/c (No. 15), 24 atoms in the conventional cell
Cell: a = 8.569 Å, b = 5.949 Å, c = 6.073 Å, β = 107.04 °
V ×4 at 0.0000 0.6025 0.2500; neighbours 7 F at 1.70–2.01 Å
F ×8 at 0.0011 0.3263 0.4414; neighbours 2 V at 1.92–2.01 Å
F ×8 at 0.7928 0.5596 0.1644; neighbours 1 V at 1.72 Å
F ×4 at 0.0000 0.8881 0.2500; neighbours 1 V at 1.70 Å
Volume 74.0 Å³ per formula unit, formation energy -1460 kJ/mol

* * *

### VF4
Space group P2_1/c (No. 14), 20 atoms in the conventional cell
Cell: a = 4.692 Å, b = 6.022 Å, c = 9.892 Å, β = 116.63 °
V ×4 at 0.9998 0.6253 0.2500; neighbours 6 F at 1.72–1.94 Å
F ×4 at 0.5965 0.8740 0.6328; neighbours 1 V at 1.72 Å
F ×4 at 0.0473 0.3738 0.1389; neighbours 2 V at 1.93 Å
F ×4 at 0.0488 0.8767 0.1393; neighbours 2 V at 1.93 Å
F ×4 at 0.5948 0.3755 0.6373; neighbours 1 V at 1.72 Å
Volume 62.5 Å³ per formula unit, formation energy -1358 kJ/mol

### VF5
Space group P2_1/c (No. 14), 48 atoms in the conventional cell
Cell: a = 6.103 Å, b = 7.466 Å, c = 14.729 Å, β = 96.57 °
V ×4 at 0.6791 0.7031 0.1249; neighbours 6 F at 1.70–1.98 Å
V ×4 at 0.9875 0.6341 0.3536; neighbours 6 F at 1.69–1.98 Å
F ×4 at 0.5050 0.0322 0.3874; neighbours 1 V at 1.70 Å
F ×4 at 0.5579 0.8167 0.2076; neighbours 1 V at 1.72 Å
F ×4 at 0.5661 0.8315 0.0366; neighbours 1 V at 1.70 Å
F ×4 at 0.7502 0.5375 0.3836; neighbours 1 V at 1.72 Å
F ×4 at 0.7860 0.1760 0.2029; neighbours 1 V at 1.72 Å
F ×4 at 0.8446 0.5856 0.2283; neighbours 2 V at 1.94–1.98 Å
F ×4 at 0.8837 0.8441 0.3459; neighbours 1 V at 1.69 Å
F ×4 at 0.8803 0.1549 0.0392; neighbours 1 V at 1.70 Å
F ×4 at 0.8691 0.6019 0.0632; neighbours 1 V at 1.73 Å
F ×4 at 0.9144 0.8854 0.1490; neighbours 2 V at 1.95–1.98 Å
Volume 83.3 Å³ per formula unit, formation energy -1502 kJ/mol

### VF5
Space group P2_12_12_1 (No. 19), 24 atoms in the conventional cell
Cell: a = 4.986 Å, b = 5.236 Å, c = 12.909 Å
V ×4 at 0.2977 0.1160 0.5965; neighbours 6 F at 1.69–1.99 Å
F ×4 at 0.5789 0.0999 0.6709; neighbours 1 V at 1.70 Å
F ×4 at 0.1022 0.9327 0.6733; neighbours 1 V at 1.69 Å
F ×4 at 0.1948 0.4069 0.6444; neighbours 1 V at 1.72 Å
F ×4 at 0.5017 0.3374 0.4995; neighbours 2 V at 1.94–1.99 Å
F ×4 at 0.3898 0.8787 0.5117; neighbours 1 V at 1.72 Å
Volume 84.3 Å³ per formula unit, formation energy -1503 kJ/mol

### V3F10
Space group P222_1 (No. 17), 26 atoms in the conventional cell
Cell: a = 6.247 Å, b = 7.115 Å, c = 7.467 Å
V ×2 at 0.5000 0.9994 0.2500; neighbours 6 F at 1.92–1.94 Å
V ×2 at 0.0000 0.2728 0.7500; neighbours 7 F at 1.95–2.02 Å
V ×2 at 0.0000 0.2731 0.2500; neighbours 7 F at 1.86–1.97 Å
F ×2 at 0.5831 0.0000 0.5000; neighbours 2 V at 1.94 Å
F ×2 at 0.0000 0.0113 0.2500; neighbours 2 V at 1.86–2.02 Å
F ×4 at 0.7063 0.1938 0.7991; neighbours 2 V at 1.92–1.95 Å
F ×4 at 0.7047 0.1934 0.1972; neighbours 2 V at 1.92–1.97 Å
F ×4 at 0.0692 0.2732 0.0072; neighbours 2 V at 1.86–1.97 Å
F ×4 at 0.8312 0.5081 0.7875; neighbours 2 V at 1.90–2.00 Å
Volume 166.0 Å³ per formula unit, formation energy -3744 kJ/mol